# Crystal structure (computed, machine-learned potential, ±0.05 eV/atom)

### RhSi
Space group P2_1/c (No. 14), 8 atoms in the conventional cell
Cell: a = 4.561 Å, b = 4.563 Å, c = 5.526 Å, β = 115.59 °
Si ×4 at 0.7901 0.6472 0.5617; neighbours 7 Rh at 2.39–2.94 Å, 1 Si at 2.66 Å
Rh ×4 at 0.3004 0.6441 0.1164; neighbours 7 Si at 2.39–2.94 Å, 6 Rh at 2.80–2.95 Å
Volume 25.9 Å³ per formula unit, formation energy −0.797 eV/atom

# Crystal structures (±1.2 kcal/mol per atom)

### LiNb8O14
Space group Pbam (No. 55), 46 atoms in the conventional cell
Cell: a = 9.121 Å, b = 10.259 Å, c = 5.895 Å
Li ×2
Nb ×4; neighbours 6 O at 1.95–2.03 Å
Nb ×4; neighbours 5 O at 2.06–2.14 Å, 4 Nb at 2.83–2.84 Å
Nb ×8; neighbours 5 O at 2.00–2.13 Å, 4 Nb at 2.76–2.84 Å
O ×2; neighbours 4 Nb at 2.11 Å
O ×2; neighbours 2 Nb at 1.95 Å
O ×8; neighbours 3 Nb at 1.98–2.12 Å
O ×4; neighbours 3 Nb at 1.98–2.13 Å
O ×4; neighbours 3 Nb at 2.00–2.14 Å
O ×8; neighbours 3 Nb at 2.03–2.09 Å
Volume 275.8 Å³ per formula unit, formation energy -1368 kcal/mol

### LiTl3
Space group Pm-3m (No. 221), 4 atoms in the conventional cell
Cell: a = 4.605 Å
Li ×1; neighbours 12 Tl at 3.26 Å
Tl ×3; neighbours 8 Tl at 3.26 Å, 4 Li at 3.26 Å
Volume 97.7 Å³ per formula unit, formation energy -10 kcal/mol
Same arrangement of atoms: RbAc3, Mg3Sc, CrHg3, Pu3In

### MgDy6Sb10O24
Space group Cm (No. 8), 82 atoms in the conventional cell
Cell: a = 10.739 Å, b = 15.062 Å, c = 9.440 Å, β = 124.38 °
Dy ×4; neighbours 8 O at 2.26–2.81 Å
Dy ×4; neighbours 8 O at 2.22–2.71 Å
Dy ×4; neighbours 8 O at 2.20–2.88 Å
Mg ×2; neighbours 3 O at 2.06–2.08 Å, 1 Sb at 2.58 Å
Sb ×4; neighbours 3 O at 1.97–2.06 Å
Sb ×2; neighbours 4 O at 1.95–2.20 Å
Sb ×4; neighbours 4 O at 1.94–2.39 Å
Sb ×2; neighbours 2 O at 2.04 Å
Sb ×4; neighbours 3 O at 1.92–2.02 Å
Sb ×2; neighbours 3 O at 1.95–2.01 Å
Sb ×2; neighbours 3 O at 2.02 Å, 1 Mg at 2.58 Å
O ×4; neighbours 2 Sb at 2.00–2.20 Å, 2 Dy at 2.64 Å
O ×4; neighbours 2 Sb at 1.97–2.39 Å, 2 Dy at 2.58–2.60 Å
O ×4; neighbours 1 Sb at 1.92 Å, 2 Dy at 2.26–2.31 Å
O ×4; neighbours 1 Sb at 2.04 Å, 2 Dy at 2.28 Å
O ×4; neighbours 1 Sb at 1.95 Å, 2 Dy at 2.22–2.26 Å
O ×4; neighbours 1 Sb at 1.94 Å, 2 Dy at 2.25–2.29 Å
O ×2; neighbours 1 Sb at 1.95 Å, 2 Dy at 2.28 Å
O ×4; neighbours 1 Sb at 1.93 Å, 2 Dy at 2.27–2.32 Å
O ×4; neighbours 1 Sb at 2.02 Å, 1 Mg at 2.08 Å, 2 Dy at 2.45–2.81 Å
O ×2; neighbours 1 Sb at 1.95 Å, 2 Dy at 2.26 Å
O ×4; neighbours 2 Sb at 2.02–2.06 Å, 2 Dy at 2.50–2.71 Å
O ×4; neighbours 2 Sb at 2.01–2.11 Å, 2 Dy at 2.58–2.88 Å
O ×2; neighbours 1 Sb at 2.02 Å, 1 Mg at 2.06 Å, 2 Dy at 2.37 Å
O ×2; neighbours 1 Sb at 1.95 Å, 2 Dy at 2.20 Å
Volume 630.1 Å³ per formula unit, formation energy -2255 kcal/mol

### CaFe4O8
Space group R-3m (No. 166), 39 atoms in the conventional cell
Cell: a = 5.726 Å, c = 16.658 Å
Ca ×3; neighbours 6 O at 2.36 Å
Fe ×9; neighbours 6 O at 1.91 Å
Fe ×3; neighbours 6 O at 2.00 Å
O ×18; neighbours 3 Fe at 1.91–2.00 Å, 1 Ca at 2.36 Å
O ×6; neighbours 3 Fe at 1.91 Å
Volume 157.7 Å³ per formula unit, formation energy -510 kcal/mol
Same arrangement of atoms: NaMn4O8, CaNi4S8, CaFe4S8, CaV4S8

### SrCa7Mn8O23
Space group Cm (No. 8), 78 atoms in the conventional cell
Cell: a = 10.622 Å, b = 10.569 Å, c = 7.469 Å, β = 90.09 °
Sr ×2; neighbours 11 O at 2.51–3.00 Å
Ca ×2; neighbours 12 O at 2.32–3.13 Å
Ca ×4; neighbours 11 O at 2.31–3.01 Å
Ca ×4; neighbours 12 O at 2.33–3.00 Å
Ca ×2; neighbours 11 O at 2.30–2.85 Å
Ca ×2; neighbours 12 O at 2.30–3.03 Å
Mn ×2; neighbours 5 O at 1.88–1.91 Å
Mn ×2; neighbours 5 O at 1.76–1.90 Å
Mn ×4; neighbours 6 O at 1.89–1.92 Å
Mn ×4; neighbours 6 O at 1.88–1.94 Å
Mn ×2; neighbours 6 O at 1.89–1.91 Å
Mn ×2; neighbours 6 O at 1.89–1.91 Å
O ×2; neighbours 2 Mn at 1.76–1.91 Å, 4 Ca at 2.30–3.13 Å
O ×4; neighbours 2 Mn at 1.90 Å, 3 Ca at 2.31–3.01 Å, 1 Sr at 2.67 Å
O ×4; neighbours 2 Mn at 1.91 Å, 4 Ca at 2.33–2.99 Å
O ×2; neighbours 2 Mn at 1.91 Å, 3 Ca at 2.30–2.52 Å, 1 Sr at 3.00 Å
O ×2; neighbours 2 Mn at 1.89 Å, 4 Ca at 2.32–2.88 Å
O ×4; neighbours 2 Mn at 1.91 Å, 3 Ca at 2.46–2.93 Å, 1 Sr at 2.80 Å
O ×4; neighbours 2 Mn at 1.90–1.94 Å, 3 Ca at 2.49–2.88 Å, 1 Sr at 2.78 Å
O ×4; neighbours 2 Mn at 1.89 Å, 3 Ca at 2.36–2.85 Å, 1 Sr at 2.51 Å
O ×4; neighbours 2 Mn at 1.89 Å, 3 Ca at 2.36–2.84 Å, 1 Sr at 2.51 Å
O ×4; neighbours 2 Mn at 1.88–1.91 Å, 4 Ca at 2.40–3.01 Å
O ×4; neighbours 2 Mn at 1.86–1.93 Å, 4 Ca at 2.40–3.03 Å
O ×4; neighbours 2 Mn at 1.89 Å, 4 Ca at 2.36–2.82 Å
O ×4; neighbours 2 Mn at 1.88 Å, 4 Ca at 2.37–2.85 Å
Volume 419.2 Å³ per formula unit, formation energy -2282 kcal/mol

### Nb3O7F
Space group Cm (No. 8), 22 atoms in the conventional cell
Cell: a = 10.600 Å, b = 6.381 Å, c = 3.949 Å, β = 90.14 °
Nb ×2; neighbours 6 O at 1.76–2.19 Å
Nb ×2; neighbours 6 O at 1.76–2.19 Å, 1 F at 2.11 Å
Nb ×2; neighbours 6 O at 1.77–2.19 Å, 1 F at 2.11 Å
O ×4; neighbours 3 Nb at 1.99–2.08 Å
O ×4; neighbours 3 Nb at 1.99–2.08 Å
O ×2; neighbours 2 Nb at 1.76–2.19 Å
O ×2; neighbours 2 Nb at 1.76–2.19 Å
O ×2; neighbours 2 Nb at 1.77–2.19 Å
F ×2; neighbours 2 Nb at 2.11 Å
Volume 133.6 Å³ per formula unit, formation energy -738 kcal/mol